## CeGaO3 polymorphs (computed, ±3 kJ/mol)

A) R3m, 86.2 Å³ per formula unit, energy above the lowest 308.2 kJ/mol; a = 6.122 Å, c = 7.970 Å
   Ce (0.333, 0.667, 0.156): 6 O at 2.15–2.40 Å
   Ga (0.333, 0.667, 0.524): 3 O at 1.92 Å
   O (0.961, 0.480, 0.051): 1 Ga at 1.92 Å, 2 Ce at 2.15–2.40 Å

B) Pnma, 57.7 Å³ per formula unit, energy above the lowest 0.0 kJ/mol; a = 5.485 Å, b = 7.716 Å, c = 5.454 Å
   Ce (0.536, 0.250, 0.007): 12 O at 2.38–3.26 Å
   Ga (0.000, 0.000, 0.000): 6 O at 1.97 Å
   O (0.985, 0.250, 0.926): 2 Ga at 1.97 Å, 4 Ce at 2.38–3.10 Å
   O (0.786, 0.040, 0.286): 2 Ga at 1.97 Å, 4 Ce at 2.41–3.26 Å

C) Pm-3m, 56.6 Å³ per formula unit, energy above the lowest 31.8 kJ/mol; a = 3.840 Å
   Ce (0.000, 0.000, 0.000): 12 O at 2.72 Å
   Ga (0.500, 0.500, 0.500): 6 O at 1.92 Å
   O (0.500, 0.500, 0.000): 2 Ga at 1.92 Å, 4 Ce at 2.72 Å


## CeCuGa3 polymorphs

A) I4mm, 91.8 Å³ per formula unit, relative energy 0.0 kJ/mol; a = 4.217 Å, c = 10.331 Å
   Ce (0.000, 0.000, 0.801): 12 Ga at 3.14–3.33 Å, 5 Cu at 3.29–3.79 Å, 4 Ce at 4.22 Å
   Ga (0.500, 0.000, 0.551): 2 Cu at 2.43 Å, 6 Ga at 2.65–2.98 Å, 4 Ce at 3.33 Å
   Ga (0.500, 0.500, 0.706): 1 Cu at 2.36 Å, 4 Ga at 2.65 Å, 4 Ce at 3.14 Å
   Cu (0.500, 0.500, 0.934): 5 Ga at 2.36–2.43 Å, 5 Ce at 3.29–3.79 Å
B) I-4m2, 91.8 Å³ per formula unit, relative energy 10.5 kJ/mol; a = 4.177 Å, c = 10.523 Å
   Ce (0.500, 0.000, 0.250): 14 Ga at 3.20–4.03 Å, 4 Cu at 3.36 Å, 4 Ce at 4.18 Å
   Ga (0.000, 0.500, 0.367): 3 Ga at 2.47–2.51 Å, 2 Cu at 2.51 Å, 5 Ce at 3.20–4.03 Å
   Ga (0.500, 0.500, 0.500): 4 Ga at 2.51 Å, 4 Cu at 2.95 Å, 4 Ce at 3.36 Å
   Cu (0.000, 0.000, 0.500): 8 Ga at 2.51–2.95 Å, 4 Ce at 3.36 Å


## CeNiGa3 polymorphs (±7 meV/atom)

1) I4mm, 89.5 Å³ per formula unit, relative energy 0 meV/atom; a = 4.199 Å, c = 10.154 Å
   Ce (0.500, 0.500, 0.495): 12 Ga at 3.10–3.30 Å, 5 Ni at 3.30–3.65 Å, 4 Ce at 4.20 Å
   Ga (0.000, 0.500, 0.245): 2 Ni at 2.37 Å, 6 Ga at 2.68–2.97 Å, 4 Ce at 3.29 Å
   Ga (0.000, 0.000, 0.409): 1 Ni at 2.31 Å, 4 Ga at 2.68 Å, 4 Ce at 3.10 Å
   Ni (0.500, 0.500, 0.136): 5 Ga at 2.31–2.37 Å, 5 Ce at 3.30–3.65 Å

2) I-4m2, 88.4 Å³ per formula unit, relative energy 76 meV/atom; a = 4.120 Å, c = 10.420 Å
   Ce (0.000, 0.500, 0.750): 14 Ga at 3.17–3.97 Å, 4 Ni at 3.32 Å, 4 Ce at 4.12 Å
   Ga (0.000, 0.500, 0.369): 3 Ga at 2.47 Å, 2 Ni at 2.47 Å, 5 Ce at 3.17–3.97 Å
   Ga (0.500, 0.500, 0.500): 4 Ga at 2.47 Å, 4 Ni at 2.91 Å, 4 Ce at 3.32 Å
   Ni (0.000, 0.000, 0.500): 8 Ga at 2.47–2.91 Å, 4 Ce at 3.32 Å


## CeNi4Ga polymorphs (±4 kJ/mol)

1) Cmmm, 85.6 Å³ per formula unit, energy above the lowest 0.0 kJ/mol
   Ce: 14 Ni at 2.77–3.18 Å, 4 Ga at 3.23 Å, 8 Ce at 4.06–5.02 Å
   Ga: 8 Ni at 2.45–2.48 Å, 4 Ce at 3.23 Å
   Ni: 7 Ni at 2.48–2.86 Å, 2 Ga at 2.48 Å, 3 Ce at 2.77–2.89 Å
   Ni: 2 Ga at 2.45 Å, 6 Ni at 2.48–2.51 Å, 4 Ce at 3.18 Å

2) P-6m2, 87.4 Å³ per formula unit, energy above the lowest 29.6 kJ/mol
   Ce: 15 Ni at 2.94–3.20 Å, 3 Ga at 2.94 Å, 2 Ce at 3.88 Å
   Ga: 9 Ni at 2.45–2.94 Å, 3 Ce at 2.94 Å
   Ni: 6 Ni at 2.42 Å, 3 Ga at 2.94 Å, 3 Ce at 2.94 Å
   Ni: 6 Ni at 2.42–2.59 Å, 2 Ga at 2.45 Å, 4 Ce at 3.20 Å


## CeCuGe polymorphs (±1.9 kJ/mol)

A) P6_3/mmc, 62.7 Å³ per formula unit, energy above the lowest 0.0 kJ/mol
   Ce: 6 Cu at 3.16 Å, 6 Ge at 3.16 Å, 8 Ce at 3.95–4.28 Å
   Cu: 3 Ge at 2.47 Å, 6 Ce at 3.16 Å
   Ge: 3 Cu at 2.47 Å, 6 Ce at 3.16 Å
B) P-6m2, 61.6 Å³ per formula unit, energy above the lowest 9.6 kJ/mol
   Ce: 6 Ge at 3.16 Å, 6 Cu at 3.16 Å, 8 Ce at 4.08–4.17 Å
   Cu: 3 Ge at 2.41 Å, 6 Ce at 3.16 Å
   Ge: 3 Cu at 2.41 Å, 6 Ce at 3.16 Å


## Relaxed crystal structure (±1.2 kcal/mol per atom)

### CoCeGeH
Space group P4/nmm (No. 129), 8 atoms in the conventional cell, origin choice 2
Cell: a = 4.004 Å, c = 7.612 Å
Ce ×2 at 0.7500 0.7500 0.3298; neighbours 4 H at 2.38 Å, 6 Ge at 3.09–3.83 Å, 4 Co at 3.21 Å
Co ×2 at 0.7500 0.2500 0.0000; neighbours 4 Ge at 2.37 Å, 4 Co at 2.83 Å, 4 Ce at 3.21 Å
Ge ×2 at 0.7500 0.7500 0.8333; neighbours 4 Co at 2.37 Å, 6 Ce at 3.09–3.83 Å
H ×2 at 0.2500 0.7500 0.5000; neighbours 4 Ce at 2.38 Å
Volume 61.0 Å³ per formula unit, formation energy -67 kcal/mol


## Relaxed crystal structures (±5 kJ/mol per atom)

CeCuGe2
Space group R-3m (No. 166), 12 atoms in the conventional cell
Cell: a = 4.124 Å, c = 15.657 Å
Ce ×3; neighbours 8 Ge at 2.99–3.40 Å, 6 Cu at 3.53 Å, 6 Ce at 4.12 Å
Cu ×3; neighbours 6 Ge at 2.51 Å, 6 Ce at 3.53 Å
Ge ×6; neighbours 3 Cu at 2.51 Å, 3 Ge at 2.86 Å, 4 Ce at 2.99–3.40 Å
Volume 76.9 Å³ per formula unit, formation energy -203 kJ/mol

---

ZnIn2S4
Space group P6_3mc (No. 186), 14 atoms in the conventional cell
Cell: a = 3.870 Å, c = 24.264 Å
Zn ×2; neighbours 4 S at 2.30–2.59 Å
In ×2; neighbours 4 S at 2.43–2.46 Å
In ×2; neighbours 6 S at 2.55–2.70 Å
S ×2; neighbours 3 Zn at 2.30 Å
S ×2; neighbours 4 In at 2.43–2.70 Å
S ×2; neighbours 3 In at 2.55 Å, 1 Zn at 2.59 Å
S ×2; neighbours 3 In at 2.46 Å
Volume 157.3 Å³ per formula unit, formation energy -516 kJ/mol

---

NaMg3Cr3V3H3B3Si6O31
Space group P1 (No. 1), 53 atoms in the conventional cell
Cell: a = 7.389 Å, b = 9.633 Å, c = 9.633 Å, α = 113.55 °, β = 104.53 °, γ = 104.87 °
Na ×1; neighbours 9 O at 2.55–2.92 Å
Mg ×1; neighbours 6 O at 1.98–2.13 Å
Mg ×1; neighbours 6 O at 1.99–2.14 Å
Mg ×1; neighbours 6 O at 2.01–2.13 Å
V ×1; neighbours 6 O at 1.93–2.11 Å
V ×1; neighbours 6 O at 1.92–2.12 Å
V ×1; neighbours 6 O at 1.72–2.09 Å
Cr ×1; neighbours 6 O at 1.94–2.04 Å
Cr ×1; neighbours 6 O at 1.93–2.01 Å
Cr ×1; neighbours 6 O at 1.93–2.01 Å
Si ×1; neighbours 4 O at 1.59–1.65 Å
Si ×1; neighbours 4 O at 1.59–1.64 Å
Si ×1; neighbours 4 O at 1.56–1.65 Å
Si ×1; neighbours 4 O at 1.61–1.64 Å
Si ×1; neighbours 4 O at 1.59–1.64 Å
Si ×1; neighbours 4 O at 1.59–1.64 Å
B ×1; neighbours 3 O at 1.35–1.43 Å
B ×1; neighbours 3 O at 1.32–1.45 Å
B ×1; neighbours 3 O at 1.34–1.41 Å
H ×1; neighbours 1 O at 0.97 Å
H ×1; neighbours 1 O at 0.97 Å
H ×1; neighbours 1 O at 0.97 Å
O ×1; neighbours 2 Si at 1.64 Å, 1 Na at 2.71 Å
O ×1; neighbours 2 Si at 1.64 Å, 1 Na at 2.81 Å
O ×1; neighbours 2 Si at 1.64 Å, 1 Na at 2.66 Å
O ×1; neighbours 1 H at 0.97 Å, 1 Cr at 2.00 Å, 1 V at 2.05 Å, 1 Mg at 2.13 Å
O ×1; neighbours 1 H at 0.97 Å, 1 Cr at 1.98 Å, 1 V at 2.06 Å, 1 Mg at 2.14 Å
O ×1; neighbours 1 H at 0.97 Å, 1 Cr at 2.03 Å, 1 V at 2.09 Å, 1 Mg at 2.13 Å
O ×1; neighbours 2 Si at 1.63 Å, 1 Na at 2.82 Å
O ×1; neighbours 2 Si at 1.62–1.63 Å, 1 Na at 2.92 Å
O ×1; neighbours 2 Si at 1.62 Å, 1 Na at 2.75 Å
O ×1; neighbours 3 V at 1.72–2.12 Å
O ×1; neighbours 1 Si at 1.61 Å, 1 V at 1.93 Å, 1 Mg at 2.10 Å
O ×1; neighbours 1 Si at 1.61 Å, 1 V at 1.92 Å, 1 Mg at 2.09 Å
O ×1; neighbours 1 Si at 1.64 Å, 1 V at 1.94 Å, 1 Cr at 2.04 Å
O ×1; neighbours 1 Si at 1.62 Å, 1 V at 1.92 Å, 1 Mg at 2.09 Å
O ×1; neighbours 1 Si at 1.63 Å, 1 V at 1.99 Å, 1 Cr at 2.01 Å
O ×1; neighbours 1 Si at 1.63 Å, 1 V at 1.99 Å, 1 Cr at 2.01 Å
O ×1; neighbours 1 Si at 1.59 Å, 1 Cr at 1.94 Å, 1 Mg at 2.06 Å
O ×1; neighbours 1 Si at 1.59 Å, 1 Cr at 1.96 Å, 1 Mg at 2.02 Å
O ×1; neighbours 1 Si at 1.56 Å, 2 Mg at 1.99–2.01 Å
O ×1; neighbours 1 Si at 1.61 Å, 2 Cr at 1.98–2.01 Å
O ×1; neighbours 1 Si at 1.59 Å, 1 Cr at 1.95 Å, 1 Mg at 2.08 Å
O ×1; neighbours 1 Si at 1.59 Å, 1 Cr at 1.97 Å, 1 Mg at 2.03 Å
O ×1; neighbours 1 B at 1.35 Å, 1 Cr at 1.96 Å, 1 Mg at 2.06 Å
O ×1; neighbours 1 B at 1.32 Å, 2 Mg at 1.98 Å
O ×1; neighbours 1 B at 1.34 Å, 1 Cr at 1.95 Å, 1 Mg at 2.01 Å
O ×1; neighbours 1 B at 1.36 Å, 1 Cr at 1.93 Å, 1 Mg at 2.01 Å
O ×1; neighbours 1 B at 1.37 Å, 2 Cr at 1.98 Å
O ×1; neighbours 1 B at 1.36 Å, 1 Cr at 1.93 Å, 1 Mg at 2.01 Å
O ×1; neighbours 1 B at 1.43 Å, 2 V at 2.02 Å, 1 Na at 2.60 Å
O ×1; neighbours 1 B at 1.45 Å, 2 V at 2.01 Å, 1 Na at 2.55 Å
O ×1; neighbours 1 B at 1.41 Å, 2 V at 2.02–2.06 Å, 1 Na at 2.62 Å
Volume 557.1 Å³ per formula unit, formation energy -13989 kJ/mol

---

MnSbS2Cl
Space group Pnma (No. 62), 20 atoms in the conventional cell
Cell: a = 9.487 Å, b = 3.794 Å, c = 12.162 Å
Mn ×4; neighbours 2 Cl at 2.49 Å, 4 S at 2.55–2.68 Å
Sb ×4; neighbours 3 S at 2.46–2.59 Å
S ×4; neighbours 2 Mn at 2.55 Å, 2 Sb at 2.59 Å
S ×4; neighbours 1 Sb at 2.46 Å, 2 Mn at 2.68 Å
Cl ×4; neighbours 2 Mn at 2.49 Å
Volume 109.4 Å³ per formula unit, formation energy -441 kJ/mol


CeCrGe3
Space group P6_3/mmc (No. 194), 10 atoms in the conventional cell
Cell: a = 6.099 Å, c = 5.693 Å
Ce ×2 at 0.6667 0.3333 0.2500; neighbours 12 Ge at 3.06–3.21 Å, 6 Cr at 3.80 Å, 6 Ce at 4.53 Å
Cr ×2 at 0.0000 0.0000 0.5000; neighbours 6 Ge at 2.49 Å, 2 Cr at 2.85 Å, 6 Ce at 3.80 Å
Ge ×6 at 0.1930 0.8070 0.2500; neighbours 2 Cr at 2.49 Å, 2 Ge at 2.57 Å, 4 Ce at 3.06–3.21 Å
Volume 91.7 Å³ per formula unit, formation energy -246 kJ/mol
Same arrangement of atoms: LaCrGe3, NdVGe3, PrTiGe3, NdCrGe3

---

Li4NbTe3O12
Space group P1 (No. 1), 20 atoms in the conventional cell
Cell: a = 4.966 Å, b = 5.166 Å, c = 9.375 Å, α = 89.53 °, β = 85.64 °, γ = 89.83 °
Li ×1 at 0.9801 0.0220 0.6512; neighbours 4 O at 1.95–2.18 Å
Li ×1 at 0.5956 0.0470 0.9094; neighbours 4 O at 1.84–2.18 Å
Li ×1 at 0.0463 0.4533 0.3449; neighbours 5 O at 1.92–2.34 Å
Li ×1 at 0.5654 0.5191 0.1807; neighbours 4 O at 1.95–2.09 Å
Nb ×1 at 0.0318 0.9507 0.1173; neighbours 6 O at 1.80–2.13 Å
Te ×1 at 0.4861 0.0435 0.3957; neighbours 6 O at 1.86–1.97 Å
Te ×1 at 0.9983 0.4423 0.9124; neighbours 5 O at 1.84–2.27 Å
Te ×1 at 0.4617 0.5507 0.5913; neighbours 4 O at 1.91–2.14 Å
O ×1 at 0.7143 0.8635 0.2572; neighbours 1 Te at 1.90 Å, 1 Nb at 2.02 Å, 1 Li at 2.08 Å
O ×1 at 0.6701 0.9096 0.5514; neighbours 2 Te at 1.91–2.14 Å, 1 Li at 1.95 Å
O ×1 at 0.8054 0.7568 0.9666; neighbours 1 Li at 1.92 Å, 1 Te at 1.94 Å, 1 Nb at 2.13 Å
O ×1 at 0.2771 0.7242 0.4389; neighbours 2 Te at 1.96 Å, 1 Li at 2.06 Å
O ×1 at 0.2126 0.6494 0.1313; neighbours 1 Nb at 1.80 Å, 2 Li at 1.96–2.33 Å
O ×1 at 0.1846 0.6780 0.7247; neighbours 2 Te at 1.91–2.27 Å, 1 Li at 2.18 Å
O ×1 at 0.8015 0.2775 0.7820; neighbours 1 Te at 1.84 Å, 2 Li at 1.92–1.97 Å
O ×1 at 0.7884 0.2739 0.0677; neighbours 1 Te at 1.93 Å, 2 Li at 1.95–2.18 Å, 1 Nb at 2.13 Å
O ×1 at 0.6748 0.3535 0.3721; neighbours 1 Te at 1.86 Å, 2 Li at 1.92–2.09 Å
O ×1 at 0.2342 0.1138 0.9549; neighbours 1 Li at 1.84 Å, 1 Nb at 1.95 Å, 1 Te at 2.11 Å
O ×1 at 0.2387 0.2344 0.5312; neighbours 2 Te at 1.97–2.08 Å, 2 Li at 1.97–2.34 Å
O ×1 at 0.2330 0.1365 0.2601; neighbours 1 Te at 1.91 Å, 1 Nb at 1.99 Å, 1 Li at 2.02 Å
Volume 239.8 Å³ per formula unit, formation energy -3412 kJ/mol

---

LaCu5
Space group P6/mmm (No. 191), 6 atoms in the conventional cell
Cell: a = 5.167 Å, c = 4.089 Å
La ×1 at 0.0000 0.0000 0.0000; neighbours 18 Cu at 2.98–3.29 Å, 8 La at 4.09–5.17 Å
Cu ×3 at 0.0000 0.5000 0.5000; neighbours 8 Cu at 2.53–2.58 Å, 4 La at 3.29 Å
Cu ×2 at 0.3333 0.6667 0.0000; neighbours 9 Cu at 2.53–2.98 Å, 3 La at 2.98 Å
Volume 94.5 Å³ per formula unit, formation energy -75 kJ/mol
Same arrangement of atoms: NdCo5, EuNi5, LaNi5, PrNi5

---

Mg3Co3As4O16
Space group P2_1/c (No. 14), 52 atoms in the conventional cell
Cell: a = 8.352 Å, b = 5.056 Å, c = 15.856 Å, β = 111.54 °
Mg ×4 at 0.6807 0.5463 0.7101; neighbours 5 O at 1.93–2.17 Å
Mg ×2 at 0.0000 0.5000 0.0000; neighbours 6 O at 1.99–2.18 Å
Co ×4 at 0.8017 0.4956 0.1278; neighbours 5 O at 1.99–2.09 Å
Co ×2 at 0.5000 0.0000 0.0000; neighbours 4 O at 1.99–2.00 Å
As ×4 at 0.9599 0.9888 0.8532; neighbours 4 O at 1.64–1.71 Å
As ×4 at 0.5854 0.4919 0.8968; neighbours 4 O at 1.64–1.74 Å
O ×4 at 0.1899 0.4047 0.7493; neighbours 1 As at 1.70 Å, 1 Co at 1.99 Å, 1 Mg at 2.09 Å
O ×4 at 0.2465 0.9248 0.5091; neighbours 1 As at 1.67 Å, 1 Mg at 2.05 Å, 1 Co at 2.09 Å
O ×4 at 0.6043 0.4001 0.8016; neighbours 1 As at 1.64 Å, 1 Mg at 1.93 Å
O ×4 at 0.8464 0.3946 0.6516; neighbours 1 As at 1.71 Å, 1 Co at 2.02 Å, 1 Mg at 2.08 Å
O ×4 at 0.4966 0.7063 0.3928; neighbours 1 As at 1.69 Å, 1 Co at 1.99 Å, 1 Mg at 2.17 Å
O ×4 at 0.9057 0.6764 0.4277; neighbours 1 As at 1.64 Å, 1 Mg at 1.99 Å
O ×4 at 0.4253 0.2889 0.9070; neighbours 1 As at 1.74 Å, 2 Co at 2.00–2.08 Å, 1 Mg at 2.13 Å
O ×4 at 0.0190 0.6817 0.1279; neighbours 1 As at 1.69 Å, 1 Co at 2.04 Å, 1 Mg at 2.18 Å
Volume 311.4 Å³ per formula unit, formation energy -4725 kJ/mol


## CeCuGe2 polymorphs (±7 meV/atom)

a) Cmcm, 76.4 Å³ per formula unit, relative energy 0 meV/atom; a = 4.273 Å, b = 17.138 Å, c = 4.175 Å
   Ce (0.500, 0.104, 0.750): 10 Ge at 3.19–3.30 Å, 5 Cu at 3.23–3.75 Å, 6 Ce at 4.15–4.27 Å
   Cu (0.500, 0.324, 0.750): 5 Ge at 2.35–2.47 Å, 5 Ce at 3.23–3.75 Å
   Ge (0.500, 0.461, 0.750): 1 Cu at 2.35 Å, 2 Ge at 2.48 Å, 6 Ce at 3.19–3.26 Å
   Ge (0.000, 0.251, 0.750): 4 Cu at 2.45–2.47 Å, 4 Ce at 3.23–3.30 Å

b) R-3m, 76.9 Å³ per formula unit, relative energy 160 meV/atom; a = 4.124 Å, c = 15.657 Å
   Ce (0.333, 0.667, 0.667): 8 Ge at 2.99–3.40 Å, 6 Cu at 3.53 Å, 6 Ce at 4.12 Å
   Cu (0.000, 0.000, 0.500): 6 Ge at 2.51 Å, 6 Ce at 3.53 Å
   Ge (0.667, 0.333, 0.551): 3 Cu at 2.51 Å, 3 Ge at 2.86 Å, 4 Ce at 2.99–3.40 Å


## Ce2NiGe3 polymorphs

A) P6/mmm, 123.9 Å³ per formula unit, relative energy 0 meV/atom; a = 8.259 Å, c = 4.194 Å
   Ce (0.000, 0.000, 0.500): 12 Ge at 3.24 Å, 8 Ce at 4.13–4.19 Å
   Ce (0.000, 0.500, 0.500): 8 Ge at 3.14 Å, 4 Ni at 3.18 Å, 8 Ce at 4.13–4.19 Å
   Ni (0.667, 0.333, 0.000): 3 Ge at 2.30 Å, 6 Ce at 3.18 Å
   Ge (0.828, 0.172, 0.000): 1 Ni at 2.30 Å, 2 Ge at 2.47 Å, 6 Ce at 3.14–3.24 Å
B) P-6m2, 125.7 Å³ per formula unit, relative energy 117 meV/atom; a = 4.228 Å, c = 8.120 Å
   Ce (0.000, 0.000, 0.236): 9 Ge at 3.10–3.25 Å, 3 Ni at 3.10 Å, 8 Ce at 3.82–4.30 Å
   Ni (0.333, 0.667, 0.000): 3 Ge at 2.44 Å, 6 Ce at 3.10 Å
   Ge (0.333, 0.667, 0.500): 3 Ge at 2.44 Å, 6 Ce at 3.25 Å
   Ge (0.667, 0.333, 0.000): 3 Ni at 2.44 Å, 6 Ce at 3.10 Å
   Ge (0.667, 0.333, 0.500): 3 Ge at 2.44 Å, 6 Ce at 3.25 Å